# Crystal structures (computed, ±0.05 eV per atom)

Mg6YAlO8
Space group Pm (No. 6), 16 atoms in the conventional cell
Cell: a = 6.061 Å, b = 4.113 Å, c = 7.539 Å, β = 92.41 °
Y ×1 at 0.9692 0.5000 0.4767
Mg ×1 at 0.3923 0.0000 0.9795
Mg ×1 at 0.4408 0.0000 0.5018
Mg ×1 at 0.9180 0.0000 0.7728
Mg ×1 at 0.8311 0.0000 0.1714
Mg ×1 at 0.5878 0.5000 0.7710
Mg ×1 at 0.4923 0.5000 0.2386
Al ×1 at 0.0791 0.5000 0.0227
O ×1 at 0.9265 0.5000 0.7945
O ×1 at 0.1690 0.5000 0.2562
O ×1 at 0.5842 0.0000 0.7669
O ×1 at 0.5224 0.0000 0.2324
O ×1 at 0.0678 0.0000 0.0036
O ×1 at 0.0841 0.0000 0.5462
O ×1 at 0.3680 0.5000 0.9591
O ×1 at 0.5674 0.5000 0.5063
Volume 187.8 Å³ per formula unit, formation energy -45.02 eV per formula unit

---

Mg14YAlO16
Space group P2 (No. 3), 32 atoms in the conventional cell
Cell: a = 8.514 Å, b = 4.299 Å, c = 8.541 Å, β = 91.07 °
Y ×1 at 0.0000 0.0020 0.5000
Mg ×1 at 0.5000 0.0009 0.0000
Mg ×1 at 0.0000 0.0001 0.0000
Mg ×2 at 0.2568 0.5024 0.4998
Mg ×2 at 0.2520 0.5000 0.9994
Mg ×2 at 0.5016 0.5021 0.2476
Mg ×2 at 0.0024 0.5002 0.2392
Mg ×2 at 0.2574 0.9993 0.2419
Mg ×2 at 0.7506 0.0000 0.2469
Al ×1 at 0.5000 0.0269 0.5000
O ×2 at 0.5051 0.0000 0.2623
O ×2 at 0.0150 0.9996 0.2316
O ×2 at 0.2545 0.4993 0.2478
O ×2 at 0.7482 0.5009 0.2479
O ×1 at 0.5000 0.4724 0.5000
O ×1 at 0.0000 0.5025 0.5000
O ×1 at 0.5000 0.5008 0.0000
O ×1 at 0.0000 0.4999 0.0000
O ×2 at 0.2865 0.9932 0.4862
O ×2 at 0.2573 0.0002 0.9973
Volume 312.5 Å³ per formula unit, formation energy -93.35 eV per formula unit

---

Mg16Al12P
Space group P1 (No. 1), 29 atoms in the conventional cell
Cell: a = 9.059 Å, b = 9.060 Å, c = 9.065 Å, α = 109.13 °, β = 109.02 °, γ = 109.99 °
Mg ×1 at 0.9701 0.9699 0.9731
Mg ×1 at 0.3399 0.9979 0.0025
Mg ×1 at 0.7028 0.4128 0.4173
Mg ×1 at 0.2836 0.6844 0.6888
Mg ×1 at 0.9961 0.5949 0.3183
Mg ×1 at 0.4110 0.7025 0.4155
Mg ×1 at 0.5913 0.3203 0.0034
Mg ×1 at 0.9981 0.3403 0.0027
Mg ×1 at 0.3171 0.9978 0.5954
Mg ×1 at 0.6844 0.6845 0.2913
Mg ×1 at 0.6845 0.2827 0.6885
Mg ×1 at 0.3207 0.5912 0.0032
Mg ×1 at 0.9949 0.9948 0.3416
Mg ×1 at 0.5951 0.9965 0.3176
Mg ×1 at 0.4185 0.4180 0.7076
Mg ×1 at 0.9984 0.3175 0.5946
Al ×1 at 0.8068 0.1899 0.1916
Al ×1 at 0.1678 0.3540 0.3588
Al ×1 at 0.0165 0.8162 0.6407
Al ×1 at 0.6266 0.0099 0.8267
Al ×1 at 0.3504 0.3503 0.1650
Al ×1 at 0.8174 0.0182 0.6398
Al ×1 at 0.1846 0.1844 0.8066
Al ×1 at 0.1902 0.8068 0.1924
Al ×1 at 0.8162 0.6320 0.0056
Al ×1 at 0.3543 0.1678 0.3589
Al ×1 at 0.6326 0.8158 0.0054
Al ×1 at 0.0110 0.6262 0.8275
P ×1 at 0.7191 0.7221 0.6196
Volume 574.7 Å³ per formula unit, formation energy -0.82 eV per formula unit